Mixtures of solids and their lowest-energy products at 0 K (calculated, machine-learned potential)

AlI3 + Hg2I2: no products of lower energy found

GaCl3 + Dy = Ga + DyCl3
Formation energies (kJ/mol): GaCl3 -522; Dy 0; Ga 0; DyCl3 -1013.
ΔE = 1×(0) + 1×(-1013) − 1×(-522) − 1×(0) = -491 ± 10 kJ/mol

TiCl4 + AuCl3: no products of lower energy found

---

AlI3 + Pb: no products of lower energy found
3 Sb2O5 + 9 CoO ⟶ Co7Sb2O12 + 2 CoSb2O6   -582 ± 60 kJ/mol
ZrTe2 + Hg: no products of lower energy found

---

AlI3 + MnI2: no products of lower energy found
Pr2O3 + Eu: no products of lower energy found
8 Pr2S3 + 8 GeS2 -> Pr12Ge5S28 + Pr4Ge3S12   -1.50 ± 0.9 eV
WS2 + BeS: no products of lower energy found

---

Li6AsS5I polymorphs (±7 meV/atom)

a) Cc, 260.4 Å³ per formula unit, relative energy 0 meV/atom; a = 12.413 Å, b = 7.093 Å, c = 12.509 Å, β = 108.9 °
   Li: 3 S at 2.35–2.48 Å, 1 I at 2.90–3.03 Å
   As: 4 S at 2.16 Å
   S: 0 to 1 As at 2.16 Å, 3 to 6 Li at 2.35–2.48 Å
   I: 6 Li at 2.90–3.03 Å

b) P1, 261.3 Å³ per formula unit, relative energy 1 meV/atom; a = 7.089 Å, b = 7.155 Å, c = 7.158 Å, α = 61.0 °, β = 61.0 °, γ = 60.4 °
   Li: 3 S at 2.35–2.50 Å, 1 I at 2.91–3.01 Å
   As: 4 S at 2.15 Å
   S: 3 to 6 Li at 2.35–2.50 Å, 0 to 1 As at 2.15 Å
   I: 6 Li at 2.91–3.01 Å

---

AsI2F6 polymorphs

1) P1, 176.1 Å³ per formula unit, relative energy 209 meV/atom; a = 7.215 Å, b = 7.244 Å, c = 7.451 Å, α = 77.7 °, β = 78.0 °, γ = 69.3 °
   As: 5 F at 1.73–1.81 Å, 1 As at 2.43 Å
   I: 0 to 2 F at 1.91–2.34 Å, 1 I at 2.63 Å
   F: 0 to 1 As at 1.73–1.81 Å, 0 to 1 I at 1.91–2.34 Å

2) C2/m, 173.2 Å³ per formula unit, relative energy 0 meV/atom; a = 12.135 Å, b = 10.015 Å, c = 5.900 Å, β = 105.0 °
   As: 6 F at 1.70–1.74 Å
   I: 2 I at 2.59–3.25 Å
   F: 1 As at 1.70–1.74 Å

3) P1, 178.9 Å³ per formula unit, relative energy 44 meV/atom; a = 6.624 Å, b = 7.659 Å, c = 8.358 Å, α = 108.8 °, β = 93.3 °, γ = 114.0 °
   As: 6 F at 1.71–1.75 Å
   I: 1 to 3 I at 2.65–2.96 Å
   F: 1 As at 1.71–1.75 Å

---

Median bond lengths in relaxed crystals

bond,neighbours,"average length, median (Å)","average length, middle 80% (Å)",crystals,example
As(III)–I,6,2.82,2.82–2.82,8,Rb3AsI6
Sb(III)–I,6,2.97,2.96–3.01,20,K2LiSbI6
Bi(III)–I,6,3.05,3.02–3.09,26,Cs2AgBiI6